Crystal structures (computed, ±0.7 kcal/mol per atom)

### Cs2CoP4O12
Space group P2_1/c (No. 14), 76 atoms in the conventional cell
Cell: a = 8.394 Å, b = 12.062 Å, c = 12.817 Å, β = 110.68 °
Cs ×4 at 0.7459 0.5591 0.5234; neighbours 9 O at 3.03–4.05 Å
Cs ×4 at 0.5875 0.8918 0.3289; neighbours 12 O at 3.13–3.77 Å
Co ×4 at 0.9582 0.2675 0.1875; neighbours 6 O at 2.07–2.12 Å
P ×4 at 0.3234 0.1432 0.3062; neighbours 4 O at 1.47–1.62 Å
P ×4 at 0.9756 0.9579 0.6823; neighbours 4 O at 1.48–1.61 Å
P ×4 at 0.0695 0.7276 0.0713; neighbours 4 O at 1.48–1.60 Å
P ×4 at 0.3755 0.7314 0.0274; neighbours 4 O at 1.48–1.62 Å
O ×4 at 0.0327 0.3829 0.9230; neighbours 2 P at 1.60 Å, 1 Cs at 3.62 Å
O ×4 at 0.2519 0.8231 0.5855; neighbours 2 P at 1.60–1.62 Å, 1 Cs at 3.72 Å
O ×4 at 0.7828 0.7452 0.2102; neighbours 1 P at 1.49 Å, 1 Co at 2.12 Å, 2 Cs at 3.14–3.30 Å
O ×4 at 0.9206 0.0998 0.2131; neighbours 1 P at 1.49 Å, 1 Co at 2.09 Å, 1 Cs at 3.04 Å
O ×4 at 0.5983 0.6125 0.2760; neighbours 1 P at 1.47 Å, 3 Cs at 3.04–3.44 Å
O ×4 at 0.0249 0.0716 0.6635; neighbours 1 P at 1.48 Å, 1 Co at 2.07 Å, 2 Cs at 3.25–3.79 Å
O ×4 at 0.9899 0.7747 0.9571; neighbours 1 P at 1.49 Å, 1 Co at 2.11 Å, 3 Cs at 3.19–4.05 Å
O ×4 at 0.2198 0.0396 0.3290; neighbours 2 P at 1.60 Å, 1 Cs at 3.56 Å
O ×4 at 0.9178 0.3032 0.3347; neighbours 1 P at 1.48 Å, 1 Co at 2.08 Å, 1 Cs at 3.23 Å
O ×4 at 0.4675 0.3533 0.9296; neighbours 2 P at 1.60 Å, 2 Cs at 3.32–3.61 Å
O ×4 at 0.4287 0.6565 0.5729; neighbours 1 P at 1.48 Å, 3 Cs at 3.03–3.17 Å
O ×4 at 0.7005 0.2868 0.0951; neighbours 1 P at 1.49 Å, 1 Co at 2.08 Å, 1 Cs at 3.17 Å
Volume 303.5 Å³ per formula unit, formation energy −1068 kcal/mol

### Mn4N2Se3
Space group Pnnm (No. 58), 18 atoms in the conventional cell
Cell: a = 6.507 Å, b = 13.041 Å, c = 3.424 Å
Mn ×4 at 0.1951 0.9354 0.0000; neighbours 2 N at 1.95–1.99 Å, 4 Se at 2.71–2.75 Å
Mn ×4 at 0.2955 0.6478 0.0000; neighbours 2 N at 2.03 Å, 4 Se at 2.55–2.72 Å
Se ×2 at 0.0000 0.5000 0.0000; neighbours 6 Mn at 2.72–2.75 Å
Se ×4 at 0.3426 0.2758 0.0000; neighbours 5 Mn at 2.55–2.71 Å
N ×4 at 0.1092 0.0784 0.0000; neighbours 4 Mn at 1.95–2.03 Å
Volume 145.3 Å³ per formula unit, formation energy −76 kcal/mol

### SrCoLaO4
Space group I4mm (No. 107), 14 atoms in the conventional cell
Cell: a = 3.782 Å, c = 12.277 Å
Sr ×2 at 0.5000 0.5000 0.1400; neighbours 9 O at 2.46–2.69 Å
La ×2 at 0.0000 0.0000 0.3609; neighbours 9 O at 2.41–2.69 Å
Co ×2 at 0.0000 0.0000 0.0062; neighbours 6 O at 1.90–2.03 Å
O ×4 at 0.0000 0.5000 0.4937; neighbours 2 Co at 1.90 Å, 2 La at 2.50 Å, 2 Sr at 2.61 Å
O ×2 at 0.5000 0.5000 0.3407; neighbours 1 Co at 2.03 Å, 1 Sr at 2.46 Å, 4 La at 2.69 Å
O ×2 at 0.0000 0.0000 0.1648; neighbours 1 Co at 1.95 Å, 1 La at 2.41 Å, 4 Sr at 2.69 Å
Volume 87.8 Å³ per formula unit, formation energy −443 kcal/mol

### Co2C2O7
Space group C2/c (No. 15), 44 atoms in the conventional cell
Cell: a = 4.892 Å, b = 8.393 Å, c = 12.770 Å, β = 94.07 °
Co ×8 at 0.0790 0.9316 0.8834; neighbours 5 O at 1.76–2.26 Å
C ×8 at 0.0857 0.5883 0.9046; neighbours 3 O at 1.26–1.31 Å
O ×8 at 0.9722 0.5479 0.3913; neighbours 1 C at 1.28 Å, 1 Co at 1.93 Å
O ×8 at 0.9539 0.7151 0.8844; neighbours 1 C at 1.26 Å, 1 Co at 1.92 Å
O ×8 at 0.1578 0.0913 0.5589; neighbours 1 C at 1.31 Å, 2 Co at 1.95–2.26 Å
O ×4 at 0.0000 0.9769 0.7500; neighbours 2 Co at 1.76 Å
Volume 130.7 Å³ per formula unit, formation energy −304 kcal/mol

### Li4SnP6O18
Space group C2/c (No. 15), 116 atoms in the conventional cell
Cell: a = 12.064 Å, b = 9.112 Å, c = 12.615 Å, β = 97.18 °
Li ×8 at 0.1926 0.1572 0.4396; neighbours 4 O at 1.95–1.99 Å
Li ×8 at 0.3032 0.1228 0.0257; neighbours 4 O at 1.92–2.07 Å
Sn ×4 at 0.5000 0.8100 0.2500; neighbours 4 O at 2.21–2.33 Å
P ×8 at 0.0956 0.9982 0.1222; neighbours 4 O at 1.48–1.61 Å
P ×8 at 0.2166 0.7920 0.2635; neighbours 4 O at 1.47–1.61 Å
P ×8 at 0.4447 0.1946 0.4032; neighbours 4 O at 1.46–1.63 Å
O ×8 at 0.1640 0.9513 0.2348; neighbours 2 P at 1.61 Å
O ×8 at 0.1727 0.0041 0.0398; neighbours 1 P at 1.48 Å, 2 Li at 1.94–1.97 Å
O ×8 at 0.2416 0.7838 0.3808; neighbours 1 P at 1.47 Å, 2 Li at 2.00–2.07 Å
O ×8 at 0.3559 0.1819 0.4747; neighbours 1 P at 1.49 Å, 2 Li at 1.95–1.98 Å
O ×8 at 0.3106 0.7631 0.1989; neighbours 1 P at 1.50 Å, 1 Li at 1.99 Å, 1 Sn at 2.33 Å
O ×8 at 0.3832 0.1848 0.2810; neighbours 2 P at 1.60–1.63 Å
O ×8 at 0.4867 0.3627 0.4014; neighbours 2 P at 1.59–1.62 Å
O ×8 at 0.4758 0.6276 0.3597; neighbours 1 P at 1.49 Å, 1 Sn at 2.21 Å
O ×8 at 0.5430 0.0993 0.4170; neighbours 1 P at 1.46 Å, 1 Li at 1.92 Å
Volume 344.0 Å³ per formula unit, formation energy −1636 kcal/mol

### Co13Al4Si2Sb2O28
Space group C2/m (No. 12), 98 atoms in the conventional cell
Cell: a = 5.435 Å, b = 22.233 Å, c = 8.823 Å, β = 101.03 °
Al ×8 at 0.2280 0.2854 0.1722; neighbours 4 O at 1.74–1.81 Å
Co ×8 at 0.2150 0.1437 0.1476; neighbours 5 O at 2.02–2.15 Å
Co ×8 at 0.7781 0.4301 0.8465; neighbours 5 O at 1.95–2.36 Å
Co ×4 at 0.0000 0.2868 0.5000; neighbours 6 O at 2.11–2.18 Å
Co ×2 at 0.5000 0.5000 0.5000; neighbours 6 O at 2.15–2.17 Å
Co ×4 at 0.0000 0.4279 0.5000; neighbours 6 O at 2.10–2.17 Å
Si ×4 at 0.2659 0.5000 0.8130; neighbours 4 O at 1.61–1.64 Å
Sb ×4 at 0.5000 0.3589 0.5000; neighbours 6 O at 1.97–2.02 Å
O ×8 at 0.6624 0.3511 0.9002; neighbours 1 Al at 1.74 Å, 3 Co at 1.95–2.15 Å
O ×8 at 0.0987 0.2776 0.8639; neighbours 2 Al at 1.75 Å, 1 Co at 2.03 Å
O ×4 at 0.5674 0.5000 0.8580; neighbours 1 Si at 1.61 Å, 2 Co at 1.95 Å
O ×4 at 0.6924 0.0000 0.6243; neighbours 1 Si at 1.64 Å, 3 Co at 2.10–2.17 Å
O ×8 at 0.1931 0.2093 0.6190; neighbours 1 Al at 1.81 Å, 1 Sb at 2.02 Å, 2 Co at 2.14–2.18 Å
O ×8 at 0.3024 0.4243 0.3841; neighbours 1 Sb at 1.97 Å, 3 Co at 2.00–2.15 Å
O ×8 at 0.1504 0.4400 0.8825; neighbours 1 Si at 1.64 Å, 3 Co at 2.00–2.36 Å
O ×8 at 0.2265 0.3556 0.6197; neighbours 1 Sb at 1.98 Å, 3 Co at 2.02–2.17 Å
Volume 523.2 Å³ per formula unit, formation energy −2296 kcal/mol